## Crystal structure (calculated, ±0.05 eV per atom)

### Sr3AsP
Space group Imm2 (No. 44), 10 atoms in the conventional cell
Cell: a = 4.535 Å, b = 5.914 Å, c = 14.273 Å
Sr ×2 at 0.0000 0.5000 0.4111; neighbours 2 P at 3.01 Å, 2 As at 3.09 Å, 11 Sr at 3.91–4.82 Å
Sr ×2 at 0.5000 0.0000 0.4934; neighbours 2 P at 3.07 Å, 2 As at 3.07 Å, 11 Sr at 3.91–4.73 Å
Sr ×2 at 0.5000 0.0000 0.1970; neighbours 2 P at 3.09 Å, 2 As at 3.13 Å, 12 Sr at 4.08–4.82 Å
As ×2 at 0.0000 0.0000 0.3482; neighbours 6 Sr at 3.07–3.13 Å
P ×2 at 0.5000 0.5000 0.5501; neighbours 6 Sr at 3.01–3.09 Å
Volume 191.4 Å³ per formula unit, formation energy -5.69 eV per formula unit